## Crystal structures of CdFe2O4 (computed, from a machine-learned potential, ±5 kJ/mol)

a) Pnma, 72.6 Å³ per formula unit, energy above the lowest 15.0 kJ/mol; a = 9.194 Å, b = 2.977 Å, c = 10.611 Å
   Cd: 8 O at 2.32–2.60 Å
   Fe: 6 O at 1.97–2.07 Å
   O: 3 Fe at 1.97–2.07 Å, 2 Cd at 2.32–2.60 Å

b) Fd-3m, 81.5 Å³ per formula unit, energy above the lowest 0.0 kJ/mol; a = 8.670 Å
   Cd: 4 O at 2.13 Å
   Fe: 6 O at 2.03 Å
   O: 3 Fe at 2.03 Å, 1 Cd at 2.13 Å

c) P3m1, 81.4 Å³ per formula unit, energy above the lowest 12.2 kJ/mol; a = 6.116 Å, c = 30.159 Å
   Cd: 4 to 6 O at 2.11–2.28 Å
   Fe: 4 to 6 O at 1.91–2.21 Å
   O: 2 to 4 Fe at 1.91–2.21 Å, 0 to 2 Cd at 2.11–2.28 Å

* * *

## Crystal structures of CdFeS2 (±0.6 kcal/mol)

a) P3m1, 89.9 Å³ per formula unit, relative energy 0.0 kcal/mol; a = 3.987 Å, c = 6.531 Å
   Cd (0.667, 0.333, 0.505): 4 S at 2.50–2.52 Å
   Fe (0.333, 0.667, 0.997): 4 S at 2.36–2.40 Å
   S (0.667, 0.333, 0.891): 3 Fe at 2.40 Å, 1 Cd at 2.52 Å
   S (0.333, 0.667, 0.357): 1 Fe at 2.36 Å, 3 Cd at 2.50 Å
b) R3m, 89.7 Å³ per formula unit, relative energy 0.0 kcal/mol; a = 3.980 Å, c = 19.606 Å
   Cd (0.333, 0.667, 0.665): 4 S at 2.50–2.52 Å
   Fe (0.000, 0.000, 0.501): 4 S at 2.35–2.40 Å
   S (0.333, 0.667, 0.536): 3 Fe at 2.40 Å, 1 Cd at 2.52 Å
   S (0.000, 0.000, 0.381): 1 Fe at 2.35 Å, 3 Cd at 2.50 Å

* * *

## Crystal structures of CdGa2O4 (±7 meV/atom)

1) R3m, 78.9 Å³ per formula unit, energy above the lowest 36 meV/atom; a = 6.045 Å, c = 59.840 Å
   Cd: 4 to 6 O at 2.08–2.27 Å
   Ga: 4 to 6 O at 1.89–2.24 Å
   O: 2 to 4 Ga at 1.89–2.24 Å, 0 to 2 Cd at 2.08–2.27 Å
2) Pnma, 70.4 Å³ per formula unit, energy above the lowest 46 meV/atom; a = 9.070 Å, b = 2.949 Å, c = 10.525 Å
   Cd: 8 O at 2.31–2.56 Å
   Ga: 6 O at 1.94–2.04 Å
   O: 3 Ga at 1.94–2.04 Å, 2 Cd at 2.31–2.56 Å
3) P3m1, 78.8 Å³ per formula unit, energy above the lowest 24 meV/atom; a = 6.051 Å, c = 29.841 Å
   Cd: 4 to 6 O at 2.08–2.27 Å
   Ga: 4 to 6 O at 1.90–2.25 Å
   O: 2 to 4 Ga at 1.90–2.25 Å, 0 to 2 Cd at 2.08–2.27 Å
4) Fd-3m, 78.7 Å³ per formula unit, energy above the lowest 0 meV/atom; a = 8.570 Å
   Cd: 4 O at 2.12 Å
   Ga: 6 O at 2.00 Å
   O: 3 Ga at 2.00 Å, 1 Cd at 2.12 Å

* * *

## Crystal structures of CdGd2Se4

A) I-42d, 164.7 Å³ per formula unit, relative energy 12 meV/atom
   Gd: 8 Se at 2.83–3.23 Å
   Cd: 4 Se at 2.76 Å
   Se: 1 Cd at 2.76 Å, 4 Gd at 2.83–3.23 Å

B) I-42d, 195.0 Å³ per formula unit, relative energy 0 meV/atom
   Gd: 6 Se at 2.85–2.90 Å
   Cd: 4 Se at 2.69 Å
   Se: 1 Cd at 2.69 Å, 3 Gd at 2.85–2.90 Å